## Relaxed crystal structures (calculated, machine-learned potential, ±0.05 eV/atom)

Li7CoMn4O12
Space group C2/m (No. 12), 96 atoms in the conventional cell
Cell: a = 10.012 Å, b = 17.076 Å, c = 5.744 Å, β = 124.55 °
Li ×2 at 0.0000 0.0000 0.0000; neighbours 6 O at 2.03–2.13 Å
Li ×2 at 0.5000 0.0000 0.0000; neighbours 6 O at 2.01–2.14 Å
Li ×4 at 0.2500 0.7500 0.0000; neighbours 6 O at 2.04–2.16 Å
Li ×2 at 0.0000 0.0000 0.5000; neighbours 6 O at 2.05–2.12 Å
Li ×2 at 0.5000 0.0000 0.5000; neighbours 6 O at 2.01–2.10 Å
Li ×8 at 0.2539 0.9200 0.0009; neighbours 6 O at 2.02–2.28 Å
Li ×4 at 0.0000 0.8349 0.0000; neighbours 6 O at 1.99–2.21 Å
Li ×4 at 0.5000 0.8346 0.0000; neighbours 6 O at 2.03–2.13 Å
Mn ×8 at 0.2520 0.0821 0.5019; neighbours 6 O at 1.90–1.93 Å, 1 Mn at 2.80 Å
Mn ×4 at 0.0000 0.8345 0.5000; neighbours 6 O at 1.92–2.09 Å
Mn ×4 at 0.5000 0.8361 0.5000; neighbours 6 O at 1.88–1.94 Å
Co ×4 at 0.2500 0.7500 0.5000; neighbours 6 O at 2.05–2.09 Å
O ×4 at 0.2571 0.0000 0.7299; neighbours 2 Mn at 1.90 Å, 4 Li at 2.01–2.12 Å
O ×4 at 0.7541 0.0000 0.7290; neighbours 2 Mn at 1.91 Å, 4 Li at 2.03–2.10 Å
O ×8 at 0.0030 0.7487 0.7281; neighbours 2 Mn at 1.94 Å, 3 Li at 2.04–2.16 Å, 1 Co at 2.09 Å
O ×8 at 0.9785 0.9117 0.7196; neighbours 2 Mn at 1.90 Å, 4 Li at 1.99–2.28 Å
O ×8 at 0.4850 0.9126 0.7195; neighbours 2 Mn at 1.88–1.92 Å, 4 Li at 2.01–2.16 Å
O ×8 at 0.2526 0.8400 0.7376; neighbours 2 Mn at 1.90–2.09 Å, 3 Li at 2.03–2.16 Å, 1 Co at 2.05 Å
O ×8 at 0.7324 0.8402 0.7264; neighbours 2 Mn at 1.92–1.93 Å, 3 Li at 2.02–2.21 Å, 1 Co at 2.09 Å
Volume 202.2 Å³ per formula unit, formation energy -2.113 eV/atom

RbSr2MgNb3O10
Space group P4/mmm (No. 123), 17 atoms in the conventional cell
Cell: a = 4.005 Å, c = 16.200 Å
Rb ×1 at 0.0000 0.0000 0.5000; neighbours 8 O at 3.17 Å
Sr ×2 at 0.0000 0.0000 0.1874; neighbours 8 O at 2.45–3.02 Å
Mg ×1 at 0.0000 0.0000 0.0000; neighbours 4 O at 2.00 Å
Nb ×1 at 0.5000 0.5000 0.0000; neighbours 6 O at 1.99–2.00 Å
Nb ×2 at 0.5000 0.5000 0.3037; neighbours 5 O at 1.75–2.06 Å
O ×2 at 0.5000 0.5000 0.5885; neighbours 1 Nb at 1.75 Å, 4 Rb at 3.17 Å
O ×4 at 0.0000 0.5000 0.7252; neighbours 2 Nb at 2.06 Å, 2 Sr at 2.45 Å
O ×2 at 0.5000 0.0000 0.0000; neighbours 2 Nb at 2.00 Å, 2 Mg at 2.00 Å
O ×2 at 0.5000 0.5000 0.1227; neighbours 1 Nb at 1.99 Å, 4 Sr at 3.02 Å
Volume 259.9 Å³ per formula unit, formation energy -2.662 eV/atom

H7BrO3
Space group P1 (No. 1), 22 atoms in the conventional cell
Cell: a = 6.048 Å, b = 6.361 Å, c = 6.554 Å, α = 62.50 °, β = 89.66 °, γ = 87.88 °
H ×1 at 0.3846 0.0793 0.8181; neighbours 1 O at 0.97 Å
H ×1 at 0.5080 0.3069 0.7619; neighbours 1 O at 0.98 Å
H ×1 at 0.9359 0.5698 0.8104; neighbours 1 O at 0.97 Å
H ×1 at 0.1755 0.4796 0.9019; neighbours 1 O at 0.97 Å
H ×1 at 0.7372 0.2144 0.3173; neighbours 1 O at 0.98 Å
H ×1 at 0.7129 0.1298 0.5777; neighbours 1 O at 0.98 Å
H ×1 at 0.0033 0.2714 0.4309; neighbours 1 O at 1.06 Å
H ×1 at 0.1180 0.5434 0.2937; neighbours 1 O at 0.99 Å
H ×1 at 0.2646 0.3221 0.5020; neighbours 1 O at 1.01 Å
H ×1 at 0.7519 0.8002 0.3079; neighbours 1 O at 0.97 Å
H ×1 at 0.5875 0.6597 0.2488; neighbours 1 O at 0.97 Å
H ×1 at 0.2112 0.9486 0.3369; neighbours 1 O at 0.99 Å
H ×1 at 0.4385 0.8162 0.4482; neighbours 1 O at 1.02 Å
H ×1 at 0.2081 0.7621 0.6070; neighbours 1 O at 1.04 Å
Br ×1 at 0.5841 0.4997 0.9835
Br ×1 at 0.0593 0.9238 0.0543
O ×1 at 0.4591 0.2084 0.6937; neighbours 2 H at 0.97 Å
O ×1 at 0.0865 0.5571 0.7626; neighbours 2 H at 0.97 Å
O ×1 at 0.8180 0.1305 0.4638; neighbours 2 H at 0.98 Å
O ×1 at 0.1483 0.3699 0.3778; neighbours 3 H at 0.99–1.06 Å
O ×1 at 0.6229 0.7046 0.3678; neighbours 2 H at 0.97 Å
O ×1 at 0.3003 0.8934 0.4807; neighbours 3 H at 0.99–1.04 Å
Volume 111.8 Å³ per formula unit, formation energy -0.992 eV/atom